Relaxed crystal structures (computed, ±1.2 kcal/mol per atom)

DyMnFe
Space group Imma (No. 74), 12 atoms in the conventional cell
Cell: a = 5.219 Å, b = 5.234 Å, c = 7.421 Å
Dy ×4 at 0.0000 0.2500 0.8773
Mn ×4 at 0.0000 0.0000 0.5000
Fe ×4 at 0.7500 0.7500 0.7500
Volume 50.7 Å³ per formula unit, formation energy -1 kcal/mol

DyMnFeO5
Space group Pbam (No. 55), 32 atoms in the conventional cell
Cell: a = 7.261 Å, b = 8.513 Å, c = 5.677 Å
Dy ×4 at 0.8664 0.3306 0.5000
Mn ×4 at 0.5000 0.5000 0.2501
Fe ×4 at 0.6095 0.1462 0.0000
O ×4 at 0.8383 0.0573 0.5000
O ×4 at 0.5000 0.0000 0.2336
O ×8 at 0.6059 0.2966 0.2591
O ×4 at 0.8500 0.0693 0.0000
Volume 87.7 Å³ per formula unit, formation energy -469 kcal/mol

DyMo2Fe10
Space group Immm (No. 71), 26 atoms in the conventional cell
Cell: a = 4.774 Å, b = 8.518 Å, c = 8.577 Å
Dy ×2 at 0.5000 0.5000 0.5000
Fe ×4 at 0.5000 0.2118 0.0000
Fe ×4 at 0.0000 0.5000 0.2728
Fe ×8 at 0.7500 0.2500 0.2500
Fe ×4 at 0.0000 0.6435 0.0000
Mo ×4 at 0.5000 0.5000 0.8592
Volume 174.4 Å³ per formula unit, formation energy 8 kcal/mol